Relaxed crystal structures (calculated, from a machine-learned potential, ±0.05 eV/atom)

SnSiO3
Space group Cm (No. 8), 10 atoms in the conventional cell
Cell: a = 4.885 Å, b = 4.884 Å, c = 4.667 Å, β = 90.69 °
Si ×2 at 0.5007 0.0000 0.5699; neighbours 5 O at 1.61–1.81 Å
Sn ×2 at 0.9853 0.0000 0.0971; neighbours 8 O at 2.38–2.70 Å
O ×2 at 0.5076 0.0000 0.9156; neighbours 1 Si at 1.61 Å, 4 Sn at 2.47–2.70 Å
O ×4 at 0.2531 0.7486 0.4589; neighbours 2 Si at 1.80 Å, 2 Sn at 2.38–2.45 Å
Volume 55.7 Å³ per formula unit, formation energy -2.102 eV/atom

NaInP2O7
Space group P2_1/c (No. 14), 44 atoms in the conventional cell
Cell: a = 7.471 Å, b = 8.110 Å, c = 9.806 Å, β = 112.23 °
Na ×4 at 0.2159 0.5199 0.2145; neighbours 6 O at 2.42–2.66 Å
In ×4 at 0.7541 0.4962 0.2500; neighbours 6 O at 2.07–2.15 Å
P ×4 at 0.1728 0.2830 0.4536; neighbours 4 O at 1.50–1.61 Å
P ×4 at 0.4255 0.7514 0.5384; neighbours 4 O at 1.49–1.60 Å
O ×4 at 0.1246 0.1082 0.3941; neighbours 1 P at 1.52 Å, 1 In at 2.15 Å, 1 Na at 2.46 Å
O ×4 at 0.4693 0.5884 0.1257; neighbours 1 P at 1.52 Å, 1 In at 2.15 Å, 1 Na at 2.43 Å
O ×4 at 0.6293 0.8345 0.0643; neighbours 2 P at 1.60 Å, 1 Na at 2.53 Å
O ×4 at 0.3232 0.6277 0.5954; neighbours 1 P at 1.49 Å, 1 In at 2.07 Å
O ×4 at 0.3215 0.7752 0.3741; neighbours 1 P at 1.51 Å, 1 In at 2.12 Å, 1 Na at 2.53 Å
O ×4 at 0.7995 0.7866 0.8853; neighbours 1 P at 1.51 Å, 1 In at 2.15 Å, 1 Na at 2.66 Å
O ×4 at 0.0396 0.4118 0.3576; neighbours 1 P at 1.50 Å, 1 In at 2.10 Å, 1 Na at 2.42 Å
Volume 137.5 Å³ per formula unit, formation energy -2.476 eV/atom

Au8Cd3
Space group P3m1 (No. 156), 11 atoms in the conventional cell
Cell: a = 2.909 Å, c = 26.258 Å
Cd ×1 at 0.0000 0.0000 0.7358; neighbours 6 Au at 2.89–2.91 Å, 6 Cd at 2.91 Å
Cd ×1 at 0.0000 0.0000 0.5543; neighbours 6 Cd at 2.91 Å, 6 Au at 2.91 Å
Cd ×1 at 0.0000 0.0000 0.3731; neighbours 6 Au at 2.90 Å, 6 Cd at 2.91 Å
Au ×1 at 0.0000 0.0000 0.1940; neighbours 12 Au at 2.87–2.91 Å
Au ×1 at 0.0000 0.0000 0.0169; neighbours 12 Au at 2.87–2.91 Å
Au ×1 at 0.6667 0.3333 0.9280; neighbours 10 Au at 2.69–2.91 Å
Au ×1 at 0.6667 0.3333 0.8256; neighbours 7 Au at 2.69–2.91 Å, 3 Cd at 2.89 Å
Au ×1 at 0.6667 0.3333 0.6451; neighbours 6 Au at 2.91 Å, 6 Cd at 2.91 Å
Au ×1 at 0.6667 0.3333 0.4636; neighbours 6 Au at 2.91 Å, 6 Cd at 2.91 Å
Au ×1 at 0.6667 0.3333 0.2832; neighbours 9 Au at 2.88–2.91 Å, 3 Cd at 2.90 Å
Au ×1 at 0.6667 0.3333 0.1054; neighbours 12 Au at 2.87–2.91 Å
Volume 192.4 Å³ per formula unit, formation energy -0.032 eV/atom

AgBO2
Space group Pbcn (No. 60), 128 atoms in the conventional cell
Cell: a = 8.472 Å, b = 8.591 Å, c = 19.548 Å
Ag ×8 at 0.1982 0.2435 0.2343; neighbours 4 O at 2.30–2.66 Å
Ag ×8 at 0.7871 0.1326 0.9132; neighbours 5 O at 2.33–2.59 Å
Ag ×8 at 0.0069 0.7964 0.8904; neighbours 3 O at 2.15–2.36 Å
Ag ×4 at 0.5000 0.4677 0.2500; neighbours 4 O at 2.17–2.75 Å
Ag ×4 at 0.5000 0.0000 0.5000; neighbours 4 O at 2.16–2.76 Å
B ×8 at 0.3919 0.2642 0.3673; neighbours 4 O at 1.45–1.49 Å
B ×8 at 0.8225 0.1275 0.5223; neighbours 3 O at 1.35–1.39 Å
B ×8 at 0.9399 0.5472 0.3259; neighbours 3 O at 1.35–1.39 Å
B ×8 at 0.7823 0.5044 0.6336; neighbours 4 O at 1.44–1.50 Å
O ×8 at 0.1838 0.1219 0.0468; neighbours 1 B at 1.35 Å, 3 Ag at 2.15–2.41 Å
O ×8 at 0.7408 0.8407 0.6445; neighbours 2 B at 1.44–1.46 Å, 2 Ag at 2.28–2.53 Å
O ×8 at 0.7878 0.5403 0.5583; neighbours 2 B at 1.39–1.50 Å, 1 Ag at 2.16 Å
O ×8 at 0.2973 0.0039 0.6948; neighbours 1 B at 1.35 Å, 4 Ag at 2.30–2.75 Å
O ×8 at 0.4271 0.2835 0.4413; neighbours 2 B at 1.37–1.49 Å, 2 Ag at 2.59–2.76 Å
O ×8 at 0.0638 0.5552 0.8385; neighbours 2 B at 1.39–1.48 Å, 1 Ag at 2.36 Å
O ×8 at 0.8512 0.0861 0.6627; neighbours 2 B at 1.45 Å, 1 Ag at 2.17 Å
O ×8 at 0.9653 0.2947 0.8349; neighbours 2 B at 1.39–1.46 Å, 2 Ag at 2.56–2.66 Å
Volume 44.5 Å³ per formula unit, formation energy -1.767 eV/atom

Ba6Sr2CoCu7O24
Space group Amm2 (No. 38), 80 atoms in the conventional cell
Cell: a = 7.890 Å, b = 11.037 Å, c = 11.097 Å
Ba ×8 at 0.2499 0.7513 0.0000; neighbours 12 O at 2.74–2.91 Å
Ba ×4 at 0.2472 0.5000 0.2535; neighbours 12 O at 2.77–2.91 Å
Sr ×4 at 0.2531 0.5000 0.7468; neighbours 12 O at 2.67–2.73 Å
Co ×2 at 0.5000 0.5000 0.0107; neighbours 6 O at 1.79–2.04 Å
Cu ×2 at 0.5000 0.5000 0.5003; neighbours 6 O at 1.95–1.97 Å
Cu ×4 at 0.5000 0.7480 0.7517; neighbours 6 O at 1.94–2.03 Å
Cu ×2 at 0.0000 0.5000 0.5005; neighbours 6 O at 1.95–1.98 Å
Cu ×4 at 0.0000 0.7487 0.7502; neighbours 6 O at 1.95–2.01 Å
Cu ×2 at 0.0000 0.5000 0.0030; neighbours 6 O at 1.91–2.17 Å
O ×4 at 0.2503 0.5000 0.5064; neighbours 2 Cu at 1.97 Å, 1 Sr at 2.67 Å, 3 Ba at 2.75–2.81 Å
O ×8 at 0.2505 0.7427 0.7499; neighbours 2 Cu at 1.97 Å, 1 Sr at 2.68 Å, 3 Ba at 2.77–2.84 Å
O ×4 at 0.2745 0.5000 0.9922; neighbours 1 Co at 1.79 Å, 1 Cu at 2.17 Å, 1 Sr at 2.73 Å, 3 Ba at 2.78–2.91 Å
O ×4 at 0.5000 0.3786 0.6285; neighbours 2 Cu at 1.95 Å, 2 Sr at 2.70 Å, 2 Ba at 2.81 Å
O ×4 at 0.5000 0.6170 0.8685; neighbours 1 Cu at 1.94 Å, 1 Co at 2.04 Å, 2 Sr at 2.70 Å, 2 Ba at 2.87 Å
O ×4 at 0.5000 0.1261 0.8749; neighbours 2 Cu at 1.95–1.97 Å, 4 Ba at 2.77–2.78 Å
O ×4 at 0.5000 0.3767 0.1213; neighbours 1 Co at 1.83 Å, 1 Cu at 2.03 Å, 4 Ba at 2.78–2.83 Å
O ×4 at 0.0000 0.3818 0.6315; neighbours 2 Cu at 1.95 Å, 2 Sr at 2.71 Å, 2 Ba at 2.84 Å
O ×4 at 0.0000 0.6106 0.8681; neighbours 2 Cu at 1.93–2.01 Å, 2 Sr at 2.70 Å, 2 Ba at 2.91 Å
O ×4 at 0.0000 0.1282 0.8770; neighbours 2 Cu at 1.95–1.97 Å, 4 Ba at 2.74–2.77 Å
O ×4 at 0.0000 0.3745 0.1218; neighbours 2 Cu at 1.91–1.99 Å, 4 Ba at 2.76–2.80 Å
Volume 483.2 Å³ per formula unit, formation energy -1.486 eV/atom

InGaTe2
Space group I4/mcm (No. 140), 16 atoms in the conventional cell
Cell: a = 8.302 Å, c = 6.753 Å
In ×4 at 0.0000 0.0000 0.2500; neighbours 2 In at 3.38 Å
Ga ×4 at 0.5000 0.0000 0.7500; neighbours 4 Te at 2.64 Å
Te ×8 at 0.6734 0.1734 0.5000; neighbours 2 Ga at 2.64 Å
Volume 116.4 Å³ per formula unit, formation energy -0.372 eV/atom

---

Relaxed crystal structures (±0.05 eV per atom)

### ZrTiCr4
Space group P-3m1 (No. 164), 12 atoms in the conventional cell
Cell: a = 5.000 Å, c = 8.084 Å
Zr ×2 at 0.6667 0.3333 0.9349
Ti ×2 at 0.3333 0.6667 0.4422
Cr ×1 at 0.0000 0.0000 0.5000
Cr ×1 at 0.0000 0.0000 0.0000
Cr ×6 at 0.8304 0.1696 0.2583
Volume 87.5 Å³ per formula unit, formation energy -0.28 eV per formula unit
Same arrangement of atoms: ZrTiMn4, TiNbFe4, DyThRe4, ThURe4

---

### Sc2Mo3Si4
Space group Pnma (No. 62), 36 atoms in the conventional cell
Cell: a = 6.510 Å, b = 12.595 Å, c = 6.762 Å
Sc ×8 at 0.4959 0.9077 0.8295
Si ×8 at 0.6655 0.4554 0.5378
Si ×4 at 0.5318 0.2500 0.8764
Si ×4 at 0.8003 0.2500 0.1395
Mo ×8 at 0.8287 0.3762 0.8344
Mo ×4 at 0.6658 0.2500 0.4939
Volume 138.6 Å³ per formula unit, formation energy -6.50 eV per formula unit

---

### ZnS
Space group P1 (No. 1), 100 atoms in the conventional cell
Cell: a = 12.675 Å, b = 12.894 Å, c = 13.567 Å, α = 82.25 °, β = 84.26 °, γ = 87.91 °
Zn: neighbours 1 to 4 S at 2.22–2.80 Å, 0 to 2 Zn at 2.37–2.49 Å
S: neighbours 1 to 5 Zn at 2.22–2.80 Å, 0 to 2 S at 2.08–2.13 Å
Volume 43.7 Å³ per formula unit, formation energy -1.09 eV per formula unit